Crystal structures (calculated, ±3 kJ/mol per atom)

### TlSr2MgCuO5
Space group Cm (No. 8), 20 atoms in the conventional cell
Cell: a = 21.864 Å, b = 3.763 Å, c = 3.786 Å, β = 99.33 °
Sr ×2 at 0.9401 0.0000 0.0946; neighbours 6 O at 2.46–2.58 Å
Sr ×2 at 0.7803 0.0000 0.9430; neighbours 8 O at 2.54–2.83 Å
Mg ×2 at 0.0500 0.5000 0.6956; neighbours 4 O at 2.04–2.09 Å
Tl ×2 at 0.6472 0.5000 0.2190; neighbours 3 O at 2.17–2.27 Å
Cu ×2 at 0.8585 0.5000 0.5187; neighbours 5 O at 1.88–2.44 Å
O ×2 at 0.0136 0.0000 0.6630; neighbours 2 Mg at 2.04 Å, 2 Sr at 2.47 Å
O ×2 at 0.7454 0.5000 0.4334; neighbours 1 Tl at 2.17 Å, 1 Cu at 2.44 Å, 4 Sr at 2.71–2.83 Å
O ×2 at 0.8669 0.5000 0.0267; neighbours 2 Cu at 1.90 Å, 4 Sr at 2.46–2.65 Å
O ×2 at 0.0896 0.5000 0.2370; neighbours 2 Mg at 2.06–2.09 Å, 2 Tl at 2.27 Å
O ×2 at 0.8590 0.0000 0.5190; neighbours 2 Cu at 1.88 Å, 4 Sr at 2.54–2.58 Å
Volume 153.7 Å³ per formula unit, formation energy -1891 kJ/mol

---

### Rb2Mo2P2O11
Space group P2_1 (No. 4), 68 atoms in the conventional cell
Cell: a = 9.890 Å, b = 10.122 Å, c = 9.966 Å, β = 97.85 °
Rb ×2 at 0.7409 0.1906 0.9748; neighbours 11 O at 2.91–3.70 Å
Rb ×2 at 0.2612 0.8163 0.5496; neighbours 10 O at 2.92–3.74 Å
Rb ×2 at 0.5000 0.0006 0.2503; neighbours 12 O at 2.73–3.65 Å
Rb ×2 at 0.9914 0.0634 0.7467; neighbours 9 O at 2.79–3.73 Å
Mo ×2 at 0.1537 0.0862 0.1162; neighbours 6 O at 1.69–2.18 Å
Mo ×2 at 0.8480 0.9127 0.3859; neighbours 6 O at 1.69–2.18 Å
Mo ×2 at 0.4213 0.3238 0.1022; neighbours 6 O at 1.70–2.12 Å
Mo ×2 at 0.5755 0.6794 0.3987; neighbours 6 O at 1.70–2.13 Å
P ×2 at 0.1019 0.3739 0.9325; neighbours 4 O at 1.53–1.55 Å
P ×2 at 0.8954 0.6228 0.5672; neighbours 4 O at 1.53–1.55 Å
P ×2 at 0.3753 0.0773 0.8948; neighbours 4 O at 1.54 Å
P ×2 at 0.6288 0.9253 0.6059; neighbours 4 O at 1.54 Å
O ×2 at 0.0684 0.1479 0.2798; neighbours 1 P at 1.54 Å, 1 Mo at 2.03 Å
O ×2 at 0.9327 0.8484 0.2213; neighbours 1 P at 1.55 Å, 1 Mo at 2.05 Å, 1 Rb at 2.99 Å
O ×2 at 0.2534 0.4035 0.9731; neighbours 1 P at 1.53 Å, 1 Mo at 2.12 Å, 2 Rb at 2.95–3.65 Å
O ×2 at 0.7433 0.5950 0.5268; neighbours 1 P at 1.53 Å, 1 Mo at 2.13 Å, 2 Rb at 2.92–3.62 Å
O ×2 at 0.9732 0.9992 0.0285; neighbours 1 P at 1.55 Å, 1 Mo at 2.07 Å, 2 Rb at 2.91–3.00 Å
O ×2 at 0.0306 0.9961 0.4718; neighbours 1 P at 1.55 Å, 1 Mo at 2.07 Å, 2 Rb at 2.90–2.94 Å
O ×2 at 0.4325 0.2168 0.9269; neighbours 1 P at 1.54 Å, 1 Mo at 2.07 Å, 2 Rb at 3.03–3.48 Å
O ×2 at 0.5693 0.7865 0.5745; neighbours 1 P at 1.54 Å, 1 Mo at 2.07 Å, 2 Rb at 3.04–3.50 Å
O ×2 at 0.0538 0.2530 0.0058; neighbours 1 P at 1.53 Å, 1 Mo at 2.18 Å, 2 Rb at 3.13–3.21 Å
O ×2 at 0.9445 0.7394 0.4881; neighbours 1 P at 1.54 Å, 1 Mo at 2.18 Å, 2 Rb at 3.07–3.20 Å
O ×2 at 0.2308 0.0549 0.9312; neighbours 1 P at 1.54 Å, 1 Mo at 2.11 Å, 1 Rb at 2.79 Å
O ×2 at 0.7741 0.9450 0.5701; neighbours 1 P at 1.54 Å, 1 Mo at 2.09 Å, 1 Rb at 2.85 Å
O ×2 at 0.5245 0.4798 0.0257; neighbours 1 P at 1.54 Å, 1 Mo at 2.08 Å, 3 Rb at 2.74–3.70 Å
O ×2 at 0.4694 0.5240 0.4743; neighbours 1 P at 1.54 Å, 1 Mo at 2.09 Å, 3 Rb at 2.73–3.74 Å
O ×2 at 0.3637 0.4517 0.2413; neighbours 1 P at 1.54 Å, 1 Mo at 2.03 Å, 2 Rb at 3.31–3.71 Å
O ×2 at 0.6324 0.5519 0.2583; neighbours 1 P at 1.54 Å, 1 Mo at 2.04 Å, 2 Rb at 3.15–3.73 Å
O ×2 at 0.3053 0.1944 0.1540; neighbours 2 Mo at 1.85 Å, 1 Rb at 2.82 Å
O ×2 at 0.6937 0.8070 0.3475; neighbours 2 Mo at 1.86 Å, 1 Rb at 2.82 Å
O ×2 at 0.5724 0.2640 0.1806; neighbours 1 Mo at 1.70 Å, 3 Rb at 2.87–3.00 Å
O ×2 at 0.4246 0.7397 0.3212; neighbours 1 Mo at 1.70 Å, 3 Rb at 2.86–3.21 Å
O ×2 at 0.2161 0.9409 0.1808; neighbours 1 Mo at 1.69 Å, 2 Rb at 2.86–3.03 Å
O ×2 at 0.7870 0.0572 0.3177; neighbours 1 Mo at 1.69 Å, 3 Rb at 2.88–3.64 Å
Volume 247.1 Å³ per formula unit, formation energy -3891 kJ/mol